# Relaxed crystal structures (calculated, ±0.7 kcal/mol per atom)

### RbMg6HfO7
Space group P4mm (No. 99), 15 atoms in the conventional cell
Cell: a = 4.126 Å, c = 12.086 Å
Rb ×1 at 0.5000 0.5000 0.0742; neighbours 5 O at 3.05–3.33 Å
Hf ×1 at 0.0000 0.0000 0.8990; neighbours 5 O at 2.07–2.23 Å
Mg ×1 at 0.5000 0.5000 0.5285; neighbours 6 O at 1.99–2.16 Å
Mg ×1 at 0.0000 0.0000 0.5363; neighbours 5 O at 2.07–2.16 Å
Mg ×2 at 0.5000 0.0000 0.3510; neighbours 3 O at 2.06–2.11 Å
Mg ×2 at 0.5000 0.0000 0.7121; neighbours 6 O at 2.06–2.25 Å
O ×1 at 0.5000 0.5000 0.3499; neighbours 5 Mg at 2.06–2.16 Å, 1 Rb at 3.33 Å
O ×1 at 0.5000 0.5000 0.6934; neighbours 5 Mg at 1.99–2.08 Å
O ×1 at 0.0000 0.0000 0.7147; neighbours 5 Mg at 2.06–2.16 Å, 1 Hf at 2.23 Å
O ×2 at 0.5000 0.0000 0.8883; neighbours 2 Hf at 2.07 Å, 1 Mg at 2.13 Å, 2 Rb at 3.05 Å
O ×2 at 0.5000 0.0000 0.5256; neighbours 6 Mg at 2.06–2.25 Å
Volume 205.8 Å³ per formula unit, formation energy -897 kcal/mol

---

### Mg6HfSbO8
Space group P1 (No. 1), 16 atoms in the conventional cell
Cell: a = 4.079 Å, b = 4.133 Å, c = 11.328 Å, α = 81.51 °, β = 88.92 °, γ = 89.99 °
Hf ×1 at 0.5337 0.6474 0.0777; neighbours 4 O at 1.99–2.14 Å, 2 Sb at 2.90–2.94 Å
Mg ×1 at 0.9868 0.9754 0.4993; neighbours 6 O at 2.04–2.13 Å
Mg ×1 at 0.4864 0.4705 0.5123; neighbours 5 O at 1.99–2.08 Å
Mg ×1 at 0.4958 0.0507 0.3127; neighbours 5 O at 1.98–2.15 Å
Mg ×1 at 0.4772 0.8853 0.7186; neighbours 6 O at 2.07–2.57 Å
Mg ×1 at 1.0000 0.5554 0.2977; neighbours 6 O at 2.06–2.20 Å
Mg ×1 at 0.9762 0.4000 0.6872; neighbours 5 O at 2.03–2.20 Å
Sb ×1 at 0.1594 0.2036 0.9564; neighbours 1 O at 2.09 Å, 2 Hf at 2.90–2.94 Å
O ×1 at 0.9961 0.0512 0.3087; neighbours 5 Mg at 2.04–2.13 Å
O ×1 at 0.9775 0.9001 0.6856; neighbours 5 Mg at 2.06–2.09 Å
O ×1 at 0.5003 0.5733 0.2671; neighbours 4 Mg at 2.06–2.15 Å, 1 Hf at 2.12 Å
O ×1 at 0.4776 0.3983 0.6902; neighbours 5 Mg at 1.99–2.10 Å
O ×1 at 0.4441 0.8254 0.9051; neighbours 1 Hf at 2.02 Å, 1 Sb at 2.09 Å, 1 Mg at 2.09 Å
O ×1 at 0.4873 0.9800 0.4892; neighbours 6 Mg at 1.98–2.57 Å
O ×1 at 0.0138 0.6047 0.1013; neighbours 2 Hf at 1.99–2.14 Å, 1 Mg at 2.20 Å
O ×1 at 0.9877 0.4787 0.4909; neighbours 6 Mg at 2.05–2.20 Å
Volume 188.9 Å³ per formula unit, formation energy -991 kcal/mol

---

### Mg14HfSbO16
Space group P1 (No. 1), 32 atoms in the conventional cell
Cell: a = 4.085 Å, b = 8.490 Å, c = 10.862 Å, α = 81.92 °, β = 89.27 °, γ = 89.89 °
Hf ×1 at 0.0073 0.9966 0.5016; neighbours 6 O at 2.01–2.10 Å
Mg ×1 at 0.0087 0.5519 0.0788; neighbours 5 O at 1.93–2.30 Å
Mg ×1 at 0.0057 0.4949 0.4910; neighbours 6 O at 2.04–2.18 Å
Mg ×1 at 0.4977 0.9667 0.7246; neighbours 6 O at 1.92–2.40 Å
Mg ×1 at 0.5214 0.0241 0.2644; neighbours 5 O at 2.02–2.55 Å
Mg ×1 at 0.5001 0.4562 0.6855; neighbours 5 O at 2.04–2.12 Å
Mg ×1 at 0.5105 0.5488 0.2815; neighbours 6 O at 2.03–2.35 Å
Mg ×1 at 0.5084 0.3262 0.0984; neighbours 4 O at 2.00–2.10 Å
Mg ×1 at 0.5053 0.2586 0.4906; neighbours 6 O at 2.02–2.24 Å
Mg ×1 at 0.5059 0.6982 0.9250; neighbours 5 O at 1.91–2.43 Å
Mg ×1 at 0.5073 0.7335 0.5034; neighbours 6 O at 2.03–2.21 Å
Mg ×1 at 0.9966 0.2144 0.7252; neighbours 4 O at 2.04–2.18 Å
Mg ×1 at 0.0114 0.2788 0.2840; neighbours 6 O at 1.96–2.25 Å
Mg ×1 at 0.0028 0.6872 0.7293; neighbours 6 O at 1.93–2.50 Å
Mg ×1 at 0.0132 0.7809 0.3008; neighbours 5 O at 2.04–2.11 Å
Sb ×1 at 0.7823 0.0701 0.9845; neighbours 1 O at 1.98 Å
O ×1 at 0.0156 0.3208 0.1022; neighbours 4 Mg at 1.94–2.07 Å
O ×1 at 0.0055 0.2439 0.4817; neighbours 4 Mg at 2.05–2.15 Å, 1 Hf at 2.08 Å
O ×1 at 0.0078 0.6554 0.9091; neighbours 4 Mg at 1.93–2.09 Å
O ×1 at 0.0073 0.7502 0.4971; neighbours 5 Mg at 2.05–2.50 Å, 1 Hf at 2.10 Å
O ×1 at 0.4965 0.2157 0.6839; neighbours 5 Mg at 2.04–2.10 Å
O ×1 at 0.5116 0.2707 0.2925; neighbours 6 Mg at 2.04–2.35 Å
O ×1 at 0.5033 0.7024 0.7010; neighbours 6 Mg at 2.07–2.43 Å
O ×1 at 0.5129 0.7850 0.3068; neighbours 5 Mg at 2.02–2.12 Å
O ×1 at 0.5013 0.9258 0.9031; neighbours 2 Mg at 1.91 Å, 1 Sb at 1.98 Å
O ×1 at 0.5077 0.9936 0.5018; neighbours 2 Hf at 2.04 Å, 4 Mg at 2.21–2.55 Å
O ×1 at 0.5092 0.5627 0.0935; neighbours 5 Mg at 2.00–2.06 Å
O ×1 at 0.5057 0.4974 0.4889; neighbours 6 Mg at 2.02–2.23 Å
O ×1 at 0.0013 0.9685 0.6883; neighbours 1 Hf at 2.01 Å, 4 Mg at 2.07–2.37 Å
O ×1 at 0.0191 0.0212 0.3071; neighbours 4 Mg at 2.05–2.17 Å, 1 Hf at 2.09 Å
O ×1 at 0.0001 0.4567 0.6829; neighbours 5 Mg at 2.04–2.09 Å
O ×1 at 0.0102 0.5428 0.2915; neighbours 6 Mg at 2.04–2.30 Å
Volume 373.0 Å³ per formula unit, formation energy -2090 kcal/mol